# Crystal structures (calculated, ±0.05 eV per atom)

### NiLa2MnO6
Space group R-3 (No. 148), 30 atoms in the conventional cell
Cell: a = 5.501 Å, c = 13.111 Å
La ×6 at 0.3333 0.6667 0.9166; neighbours 12 O at 2.42–3.08 Å
Mn ×3 at 0.6667 0.3333 0.3333; neighbours 6 O at 1.89 Å
Ni ×3 at 0.3333 0.6667 0.1667; neighbours 6 O at 2.02 Å
O ×18 at 0.5665 0.0129 0.2516; neighbours 1 Mn at 1.89 Å, 1 Ni at 2.02 Å, 4 La at 2.42–3.08 Å
Volume 114.5 Å³ per formula unit, formation energy −28.25 eV per formula unit

---

### Y2CrN3
Space group Immm (No. 71), 12 atoms in the conventional cell
Cell: a = 3.318 Å, b = 3.672 Å, c = 12.466 Å
Y ×4 at 0.0000 0.0000 0.8489; neighbours 7 N at 2.33–2.51 Å
Cr ×2 at 0.5000 0.5000 0.0000; neighbours 4 N at 1.84–2.02 Å
N ×2 at 0.0000 0.5000 0.5000; neighbours 2 Cr at 1.84 Å, 4 Y at 2.51 Å
N ×4 at 0.0000 0.0000 0.6623; neighbours 1 Cr at 2.02 Å, 5 Y at 2.33–2.48 Å
Volume 76.0 Å³ per formula unit, formation energy −8.08 eV per formula unit

---

### LiPt2Sn
Space group P1 (No. 1), 4 atoms in the conventional cell
Cell: a = 2.925 Å, b = 4.812 Å, c = 5.117 Å, α = 90.69 °, β = 105.87 °, γ = 107.55 °
Li ×1 at 0.2452 0.9159 0.8066; neighbours 6 Pt at 2.62–2.71 Å, 2 Li at 2.93 Å, 3 Sn at 3.05–3.11 Å
Sn ×1 at 0.7568 0.3297 0.4515; neighbours 6 Pt at 2.60–2.78 Å, 2 Sn at 2.93 Å, 3 Li at 3.05–3.11 Å
Pt ×1 at 0.9317 0.8596 0.2603; neighbours 3 Li at 2.68–2.71 Å, 3 Sn at 2.69 Å, 5 Pt at 2.82–2.93 Å
Pt ×1 at 0.0662 0.3948 0.9815; neighbours 3 Sn at 2.60–2.78 Å, 3 Li at 2.62–2.71 Å, 5 Pt at 2.82–2.93 Å
Volume 65.7 Å³ per formula unit, formation energy −1.67 eV per formula unit